## Relaxed crystal structures (computed, from a machine-learned potential, ±0.03 eV/atom)

### GeSb2Te4
Space group P1 (No. 1), 7 atoms in the conventional cell
Cell: a = 6.072 Å, b = 6.090 Å, c = 7.240 Å, α = 66.50 °, β = 66.24 °, γ = 87.42 °
Ge ×1 at 0.9687 0.9616 0.0301; neighbours 3 Te at 2.71–2.86 Å
Sb ×1 at 0.4551 0.4646 0.0346; neighbours 5 Te at 2.81–3.28 Å
Sb ×1 at 0.7316 0.2223 0.4952; neighbours 5 Te at 2.81–3.28 Å
Te ×1 at 0.0168 0.5325 0.9710; neighbours 1 Ge at 2.80 Å, 3 Sb at 2.86–3.28 Å
Te ×1 at 0.2610 0.2946 0.4990; neighbours 3 Sb at 2.81–3.28 Å
Te ×1 at 0.5160 0.0040 0.9920; neighbours 1 Ge at 2.86 Å, 3 Sb at 2.93–3.20 Å
Te ×1 at 0.8008 0.7704 0.4780; neighbours 1 Ge at 2.71 Å, 1 Sb at 2.81 Å
Volume 222.6 Å³ per formula unit, formation energy -0.023 eV/atom

### GeSb4Te7
Space group P-3m1 (No. 164), 12 atoms in the conventional cell
Cell: a = 4.232 Å, c = 23.635 Å
Ge ×1 at 0.0000 0.0000 0.5000; neighbours 6 Te at 2.96 Å
Sb ×2 at 0.6667 0.3333 0.9164; neighbours 6 Te at 2.98–3.14 Å
Sb ×2 at 0.3333 0.6667 0.3450; neighbours 6 Te at 2.98–3.15 Å
Te ×2 at 0.3333 0.6667 0.8439; neighbours 3 Sb at 2.98 Å
Te ×2 at 0.0000 0.0000 0.7273; neighbours 3 Sb at 2.98 Å
Te ×2 at 0.6667 0.3333 0.4292; neighbours 3 Ge at 2.96 Å, 3 Sb at 3.15 Å
Te ×1 at 0.0000 0.0000 0.0000; neighbours 6 Sb at 3.14 Å
Volume 366.7 Å³ per formula unit, formation energy -0.106 eV/atom

### Ge13Sb13Te32
Space group P1 (No. 1), 58 atoms in the conventional cell
Cell: a = 12.048 Å, b = 12.072 Å, c = 12.076 Å, α = 88.45 °, β = 89.41 °, γ = 89.22 °
Ge ×1 at 0.0032 0.7572 0.7710; neighbours 4 Te at 2.74–3.01 Å
Ge ×1 at 0.0083 0.7599 0.2618; neighbours 3 Te at 2.76–2.82 Å
Ge ×1 at 0.0038 0.2714 0.7596; neighbours 4 Te at 2.73–3.03 Å
Ge ×1 at 0.7554 0.0056 0.7654; neighbours 4 Te at 2.74–3.08 Å
Ge ×1 at 0.7417 0.0053 0.2554; neighbours 4 Te at 2.79–3.07 Å
Ge ×1 at 0.7327 0.5103 0.2623; neighbours 3 Te at 2.76–2.85 Å
Ge ×1 at 0.7596 0.2647 0.5008; neighbours 4 Te at 2.72–3.07 Å
Ge ×1 at 0.5102 0.7641 0.2614; neighbours 3 Te at 2.74–2.83 Å
Ge ×1 at 0.4974 0.4938 0.4819; neighbours 6 Te at 2.88–3.08 Å
Ge ×1 at 0.5023 0.2744 0.2577; neighbours 4 Te at 2.69–3.06 Å
Ge ×1 at 0.2609 0.0014 0.7536; neighbours 4 Te at 2.83–3.03 Å
Ge ×1 at 0.2435 0.7563 0.0086; neighbours 5 Te at 2.80–3.08 Å
Ge ×1 at 0.2287 0.5084 0.2566; neighbours 3 Te at 2.80 Å
Sb ×1 at 0.9970 0.9742 0.0074; neighbours 6 Te at 2.89–3.25 Å
Sb ×1 at 0.9997 0.9931 0.5017; neighbours 6 Te at 2.97–3.18 Å
Sb ×1 at 0.0090 0.2730 0.2567; neighbours 5 Te at 2.77–3.26 Å
Sb ×1 at 0.7589 0.7613 0.4835; neighbours 6 Te at 2.86–3.29 Å
Sb ×1 at 0.7648 0.5115 0.7713; neighbours 5 Te at 2.81–3.29 Å
Sb ×1 at 0.7570 0.2700 0.0074; neighbours 5 Te at 2.83–3.27 Å
Sb ×1 at 0.5019 0.9796 0.0129; neighbours 5 Te at 2.86–3.19 Å
Sb ×1 at 0.5101 0.7608 0.7730; neighbours 5 Te at 2.85–3.25 Å
Sb ×1 at 0.5074 0.2593 0.7601; neighbours 6 Te at 2.86–3.30 Å
Sb ×1 at 0.2599 0.7663 0.5012; neighbours 6 Te at 2.80–3.24 Å
Sb ×1 at 0.2544 0.5062 0.7662; neighbours 5 Te at 2.84–3.21 Å
Sb ×1 at 0.2541 0.2677 0.0098; neighbours 5 Te at 2.83–3.19 Å
Sb ×1 at 0.2661 0.2669 0.4993; neighbours 6 Te at 2.81–3.31 Å
Te ×1 at 0.9931 0.9915 0.7484; neighbours 2 Ge at 2.83–2.87 Å, 2 Sb at 2.98–3.13 Å
Te ×1 at 0.9958 0.9884 0.2461; neighbours 2 Ge at 2.76–3.07 Å, 2 Sb at 2.89–3.09 Å
Te ×1 at 0.0008 0.7353 0.9971; neighbours 2 Ge at 2.74–2.94 Å, 1 Sb at 2.89 Å
Te ×1 at 0.0000 0.7372 0.4923; neighbours 1 Ge at 2.79 Å, 3 Sb at 2.92–3.16 Å
Te ×1 at 0.9988 0.4956 0.7228; neighbours 1 Ge at 2.73 Å, 2 Sb at 2.88–3.13 Å
Te ×1 at 0.9967 0.5021 0.2409; neighbours 1 Sb at 2.77 Å, 1 Ge at 2.81 Å
Te ×1 at 0.9999 0.2431 0.9893; neighbours 1 Ge at 2.79 Å, 4 Sb at 2.95–3.26 Å
Te ×1 at 0.9926 0.2442 0.4987; neighbours 1 Ge at 2.81 Å, 3 Sb at 2.94–3.31 Å
Te ×1 at 0.7480 0.9890 0.9919; neighbours 1 Ge at 2.74 Å, 2 Sb at 2.98–3.01 Å
Te ×1 at 0.7361 0.9971 0.4869; neighbours 1 Ge at 2.79 Å, 2 Sb at 2.86–3.18 Å
Te ×1 at 0.7550 0.7518 0.7488; neighbours 3 Sb at 2.91–3.20 Å, 2 Ge at 3.01–3.08 Å
Te ×1 at 0.7435 0.7430 0.2408; neighbours 2 Ge at 2.82 Å, 1 Sb at 2.95 Å
Te ×1 at 0.7535 0.5047 0.0042; neighbours 2 Sb at 2.81–2.83 Å
Te ×1 at 0.7404 0.4891 0.4906; neighbours 3 Ge at 2.72–2.93 Å, 1 Sb at 3.29 Å
Te ×1 at 0.7552 0.2424 0.7391; neighbours 3 Ge at 2.87–3.03 Å, 3 Sb at 3.00–3.29 Å
Te ×1 at 0.7412 0.2432 0.2489; neighbours 3 Ge at 2.87–3.07 Å, 2 Sb at 2.93–3.25 Å
Te ×1 at 0.4948 0.9946 0.7326; neighbours 1 Ge at 2.83 Å, 2 Sb at 2.86–3.23 Å
Te ×1 at 0.4982 0.9909 0.2495; neighbours 2 Ge at 2.74–2.94 Å, 1 Sb at 2.86 Å
Te ×1 at 0.4947 0.7365 0.0076; neighbours 2 Sb at 2.85–2.94 Å, 1 Ge at 3.03 Å
Te ×1 at 0.4989 0.7379 0.4918; neighbours 2 Ge at 2.79–2.95 Å, 2 Sb at 2.90–3.15 Å
Te ×1 at 0.4978 0.4958 0.7364; neighbours 4 Sb at 2.86–3.26 Å, 1 Ge at 3.08 Å
Te ×1 at 0.4978 0.4972 0.2435; neighbours 3 Ge at 2.69–2.88 Å
Te ×1 at 0.4988 0.2436 0.0006; neighbours 4 Sb at 2.91–3.19 Å
Te ×1 at 0.5026 0.2384 0.4882; neighbours 2 Ge at 2.81–3.08 Å, 2 Sb at 2.87–3.30 Å
Te ×1 at 0.2465 0.9877 0.9915; neighbours 2 Ge at 2.80–2.88 Å, 2 Sb at 3.02–3.09 Å
Te ×1 at 0.2460 0.9985 0.4935; neighbours 3 Sb at 2.80–3.26 Å
Te ×1 at 0.2438 0.7512 0.7524; neighbours 2 Ge at 2.91–3.03 Å, 3 Sb at 2.96–3.22 Å
Te ×1 at 0.2412 0.7407 0.2436; neighbours 3 Ge at 2.81–2.84 Å, 1 Sb at 3.15 Å
Te ×1 at 0.2616 0.5015 0.0011; neighbours 2 Sb at 2.83 Å, 1 Ge at 3.08 Å
Te ×1 at 0.2431 0.4992 0.4882; neighbours 2 Ge at 2.80–3.06 Å, 2 Sb at 2.81–3.24 Å
Te ×1 at 0.2434 0.2416 0.7482; neighbours 2 Ge at 2.90 Å, 4 Sb at 3.02–3.21 Å
Te ×1 at 0.2522 0.2341 0.2484; neighbours 3 Sb at 2.90–3.07 Å, 1 Ge at 3.06 Å
Volume 1755.5 Å³ per formula unit, formation energy -0.036 eV/atom